## Polymorphs of Dy2Co17 (calculated, ±3 kcal/mol)

1) P6_3/mmc, 239.2 Å³ per formula unit, energy above the lowest 0.4 kcal/mol; a = 8.275 Å, c = 8.068 Å
   Dy (0.333, 0.667, 0.750): 20 Co at 2.88–3.13 Å, 3 Dy at 4.78 Å
   Dy (0.000, 0.000, 0.250): 18 Co at 2.93–3.23 Å, 5 Dy at 4.03–4.78 Å
   Co (0.625, 0.954, 0.250): 10 Co at 2.34–2.66 Å, 2 Dy at 2.93–2.98 Å
   Co (0.500, 0.000, 0.000): 10 Co at 2.38–2.54 Å, 2 Dy at 3.13 Å
   Co (0.667, 0.333, 0.607): 13 Co at 2.31–2.66 Å, 1 Dy at 2.88 Å
   Co (0.166, 0.333, 0.520): 9 Co at 2.40–2.60 Å, 3 Dy at 3.02–3.23 Å

2) R-3m, 239.3 Å³ per formula unit, energy above the lowest 0.0 kcal/mol; a = 8.278 Å, c = 12.098 Å
   Dy (0.333, 0.667, 0.323): 19 Co at 2.96–3.21 Å, 4 Dy at 3.79–4.79 Å
   Co (0.167, 0.333, 0.833): 10 Co at 2.37–2.54 Å, 2 Dy at 3.21 Å
   Co (0.956, 0.333, 0.333): 10 Co at 2.37–2.66 Å, 2 Dy at 2.96 Å
   Co (0.165, 0.331, 0.180): 9 Co at 2.39–2.58 Å, 3 Dy at 2.97–3.16 Å
   Co (0.333, 0.667, 0.571): 13 Co at 2.33–2.66 Å, 1 Dy at 2.99 Å

---

## Polymorphs of Dy2Fe17N3 (±7 meV/atom)

a) R-3m, 270.3 Å³ per formula unit, energy above the lowest 0 meV/atom; a = 8.618 Å, c = 12.607 Å
   Dy (0.333, 0.667, 0.326): 3 N at 2.49 Å, 16 Fe at 3.09–3.32 Å
   Fe (0.500, 0.500, 0.500): 10 Fe at 2.46–2.64 Å, 2 Dy at 3.32 Å
   Fe (0.949, 0.615, 0.333): 1 N at 1.88 Å, 10 Fe at 2.43–2.71 Å, 2 Dy at 3.12 Å
   Fe (0.163, 0.837, 0.181): 1 N at 1.93 Å, 9 Fe at 2.47–2.69 Å, 2 Dy at 3.13–3.16 Å
   Fe (0.333, 0.667, 0.571): 13 Fe at 2.41–2.71 Å, 1 Dy at 3.09 Å
   N (0.167, 0.833, 0.333): 4 Fe at 1.88–1.93 Å, 2 Dy at 2.49 Å
b) P6_3/mmc, 270.4 Å³ per formula unit, energy above the lowest 0 meV/atom; a = 8.620 Å, c = 8.402 Å
   Dy (0.000, 0.000, 0.750): 3 N at 2.45 Å, 6 Fe at 3.09 Å
   Dy (0.333, 0.667, 0.250): 3 N at 2.53 Å, 20 Fe at 3.01–3.26 Å
   Fe (0.333, 0.667, 0.892): 13 Fe at 2.39–2.71 Å, 1 Dy at 3.01 Å
   Fe (0.500, 0.500, 0.000): 10 Fe at 2.48–2.65 Å, 2 Dy at 3.26 Å
   Fe (0.329, 0.382, 0.750): 1 N at 1.88 Å, 10 Fe at 2.37–2.71 Å, 2 Dy at 3.09–3.14 Å
   Fe (0.169, 0.831, 0.021): 1 N at 1.93 Å, 9 Fe at 2.48–2.69 Å, 1 Dy at 3.12 Å
   N (0.164, 0.836, 0.250): 4 Fe at 1.88–1.93 Å, 2 Dy at 2.45–2.53 Å

---

## Polymorphs of Dy2Ge2O7 (±7 kJ/mol)

A) P2_1/c, 152.4 Å³ per formula unit, relative energy 28.2 kJ/mol
   Dy: 6 O at 2.25–2.32 Å
   Ge: 4 O at 1.74 Å
   O: 1 to 2 Ge at 1.74 Å, 0 to 2 Dy at 2.25–2.32 Å
B) P2_1/m, 153.5 Å³ per formula unit, relative energy 78.2 kJ/mol
   Dy: 6 to 8 O at 2.24–2.54 Å
   Ge: 4 O at 1.73–1.78 Å
   O: 1 to 2 Ge at 1.73–1.78 Å, 2 Dy at 2.24–2.54 Å
C) Pnma, 148.7 Å³ per formula unit, relative energy 35.3 kJ/mol
   Dy: 7 O at 2.23–2.46 Å
   Ge: 4 O at 1.72–1.80 Å
   O: 1 to 2 Ge at 1.72–1.80 Å, 2 Dy at 2.23–2.46 Å
D) Fd-3m, 120.7 Å³ per formula unit, relative energy 0.0 kJ/mol
   Dy: 8 O at 2.14–2.45 Å
   Ge: 6 O at 1.90 Å
   O: 2 to 4 Dy at 2.14–2.45 Å, 0 to 2 Ge at 1.90 Å
E) P4_12_12, 143.4 Å³ per formula unit, relative energy 7.0 kJ/mol
   Dy: 7 O at 2.21–2.56 Å
   Ge: 4 O at 1.73–1.77 Å
   O: 1 to 2 Ge at 1.73–1.77 Å, 0 to 3 Dy at 2.21–2.56 Å
F) C2/m, 154.1 Å³ per formula unit, relative energy 22.9 kJ/mol
   Dy: 6 O at 2.24–2.31 Å
   Ge: 4 O at 1.74 Å
   O: 1 to 2 Ge at 1.74 Å, 0 to 2 Dy at 2.24–2.31 Å
G) P-1, 139.7 Å³ per formula unit, relative energy 23.0 kJ/mol
   Dy: 8 O at 2.22–3.14 Å
   Ge: 4 O at 1.72–1.85 Å
   O: 1 to 2 Ge at 1.72–1.85 Å, 1 to 3 Dy at 2.22–3.14 Å

---

## Polymorphs of Dy2Mn12Ga5 (±12 kJ/mol)

A) Cmcm, 293.3 Å³ per formula unit, relative energy 0.0 kJ/mol; a = 8.807 Å, b = 15.270 Å, c = 8.724 Å
   Dy: 12 to 18 Mn at 2.99–3.42 Å, 0 to 2 Dy at 4.36 Å, 0 to 8 Ga at 3.11–3.36 Å
   Mn: 3 to 4 Ga at 2.60–3.06 Å, 6 to 7 Mn at 2.42–3.36 Å, 2 to 3 Dy at 2.99–3.42 Å
   Ga: 2 to 4 Ga at 2.50–2.71 Å, 8 to 9 Mn at 2.60–3.06 Å, 1 to 2 Dy at 3.11–3.36 Å

B) P6_3/mmc, 293.3 Å³ per formula unit, relative energy 0.0 kJ/mol; a = 8.810 Å, c = 8.726 Å
   Dy: 12 to 18 Mn at 3.00–3.40 Å, 0 to 2 Dy at 4.36 Å, 0 to 8 Ga at 3.11–3.35 Å
   Mn: 3 to 4 Ga at 2.60–3.02 Å, 6 to 7 Mn at 2.42–3.31 Å, 2 to 3 Dy at 3.00–3.40 Å
   Ga: 2 to 4 Ga at 2.50–2.71 Å, 8 to 9 Mn at 2.60–3.02 Å, 1 to 2 Dy at 3.11–3.35 Å

---

## Polymorphs of Dy2P4O13 (±7 meV/atom)

1) C2/c, 244.3 Å³ per formula unit, relative energy 14 meV/atom; a = 11.756 Å, b = 6.737 Å, c = 12.869 Å, β = 106.5 °
   Dy: 8 O at 2.21–2.59 Å
   P: 4 O at 1.48–1.59 Å
   O: 1 to 2 P at 1.48–1.59 Å, 0 to 2 Dy at 2.21–2.59 Å
2) P2_1/c, 284.4 Å³ per formula unit, relative energy 34 meV/atom; a = 9.011 Å, b = 9.512 Å, c = 13.939 Å, β = 107.8 °
   Dy: 6 O at 2.18–2.38 Å
   P: 4 O at 1.48–1.60 Å
   O: 1 to 2 P at 1.48–1.60 Å, 0 to 2 Dy at 2.18–2.38 Å
3) C222_1, 260.8 Å³ per formula unit, relative energy 0 meV/atom; a = 7.034 Å, b = 17.289 Å, c = 8.578 Å
   Dy: 7 O at 2.21–2.52 Å
   P: 4 O at 1.48–1.61 Å
   O: 1 to 2 P at 1.48–1.61 Å, 0 to 2 Dy at 2.21–2.52 Å
4) P2_1/c, 264.6 Å³ per formula unit, relative energy 18 meV/atom; a = 9.239 Å, b = 8.694 Å, c = 13.931 Å, β = 109.0 °
   Dy: 7 O at 2.19–2.72 Å
   P: 4 O at 1.48–1.60 Å
   O: 1 to 2 P at 1.48–1.60 Å, 0 to 2 Dy at 2.19–2.72 Å

---

## Polymorphs of Dy2PdGe6 (±6 kJ/mol)

A) Amm2, 175.4 Å³ per formula unit, energy above the lowest 64.6 kJ/mol; a = 4.060 Å, b = 3.987 Å, c = 21.666 Å
   Dy: 10 Ge at 2.97–3.37 Å, 6 Dy at 3.99–4.06 Å, 0 to 4 Pd at 3.10 Å
   Ge: 0 to 2 Pd at 2.40–2.46 Å, 2 to 5 Ge at 2.46–2.85 Å, 2 to 6 Dy at 2.97–3.37 Å
   Pd: 5 Ge at 2.40–2.46 Å, 4 Dy at 3.10 Å

B) Cmce, 174.1 Å³ per formula unit, energy above the lowest 0.0 kJ/mol; a = 8.123 Å, b = 8.006 Å, c = 21.418 Å
   Dy: 10 Ge at 2.94–3.35 Å, 2 Pd at 3.13 Å, 6 Dy at 4.00–4.08 Å
   Ge: 2 to 3 Ge at 2.45–2.63 Å, 0 to 1 Pd at 2.43–2.49 Å, 2 to 6 Dy at 2.94–3.35 Å
   Pd: 5 Ge at 2.43–2.49 Å, 4 Dy at 3.13 Å